Relaxed crystal structures (calculated, machine-learned potential, ±0.05 eV per atom)

Nb24I35Br9
Space group P1 (No. 1), 68 atoms in the conventional cell
Cell: a = 11.403 Å, b = 13.011 Å, c = 14.901 Å, α = 90.06 °, β = 91.67 °, γ = 90.26 °
Nb: neighbours 3 to 4 Nb at 2.69–2.83 Å, 0 to 1 Br at 2.69–2.80 Å, 4 to 5 I at 2.78–2.97 Å
I: neighbours 2 to 3 Nb at 2.78–2.97 Å
Br: neighbours 2 Nb at 2.69–2.80 Å
Volume 2209.8 Å³ per formula unit, formation energy -42.14 eV per formula unit

---

BeH4PNO4
Space group Pna2_1 (No. 33), 44 atoms in the conventional cell
Cell: a = 8.688 Å, b = 8.548 Å, c = 4.918 Å
Be ×4 at 0.1749 0.5928 0.6592; neighbours 4 O at 1.61–1.63 Å
P ×4 at 0.8158 0.5853 0.6587; neighbours 4 O at 1.52–1.54 Å
H ×4 at 0.5099 0.7247 0.3500; neighbours 1 N at 1.02 Å
H ×4 at 0.0074 0.7038 0.0366; neighbours 1 N at 1.02 Å
H ×4 at 0.4020 0.6391 0.1040; neighbours 1 N at 1.03 Å
H ×4 at 0.5988 0.6302 0.0940; neighbours 1 N at 1.03 Å
N ×4 at 0.5038 0.6958 0.1489; neighbours 4 H at 1.02 Å
O ×4 at 0.7328 0.9542 0.9625; neighbours 1 P at 1.54 Å, 1 Be at 1.62 Å
O ×4 at 0.2360 0.4612 0.4464; neighbours 1 P at 1.54 Å, 1 Be at 1.63 Å
O ×4 at 0.2381 0.7631 0.5759; neighbours 1 P at 1.52 Å, 1 Be at 1.61 Å
O ×4 at 0.9894 0.6075 0.6521; neighbours 1 P at 1.52 Å, 1 Be at 1.62 Å
Volume 91.3 Å³ per formula unit, formation energy -19.26 eV per formula unit

---

Ca3Ti2Si3O12
Space group Ia-3d (No. 230), 160 atoms in the conventional cell
Cell: a = 12.114 Å
Ca ×24 at 0.8750 0.5000 0.2500; neighbours 8 O at 2.37–2.52 Å
Ti ×16 at 0.0000 0.0000 0.0000; neighbours 6 O at 2.04 Å
Si ×24 at 0.5000 0.7500 0.3750; neighbours 4 O at 1.64 Å
O ×96 at 0.5935 0.7013 0.7901; neighbours 1 Si at 1.64 Å, 1 Ti at 2.04 Å, 2 Ca at 2.37–2.52 Å
Volume 222.2 Å³ per formula unit, formation energy -67.75 eV per formula unit

---

YP5O14
Space group Pnma (No. 62), 80 atoms in the conventional cell
Cell: a = 8.669 Å, b = 12.689 Å, c = 8.902 Å
Y ×4 at 0.5192 0.7500 0.5576; neighbours 8 O at 2.26–2.48 Å
P ×8 at 0.7432 0.0673 0.2738; neighbours 4 O at 1.47–1.61 Å
P ×4 at 0.9295 0.7500 0.5079; neighbours 4 O at 1.47–1.62 Å
P ×8 at 0.0090 0.0826 0.7016; neighbours 4 O at 1.46–1.57 Å
O ×8 at 0.5062 0.1364 0.6537; neighbours 1 P at 1.46 Å, 1 Y at 2.38 Å
O ×8 at 0.1661 0.0313 0.6554; neighbours 2 P at 1.57–1.61 Å
O ×8 at 0.3441 0.1161 0.3395; neighbours 1 P at 1.47 Å, 1 Y at 2.26 Å
O ×8 at 0.8885 0.9932 0.6801; neighbours 2 P at 1.55–1.61 Å
O ×4 at 0.2272 0.2500 0.5573; neighbours 1 P at 1.48 Å, 1 Y at 2.42 Å
O ×8 at 0.9734 0.3468 0.5629; neighbours 2 P at 1.56–1.62 Å
O ×4 at 0.5395 0.2500 0.1697; neighbours 1 P at 1.47 Å, 1 Y at 2.48 Å
O ×8 at 0.6746 0.3726 0.3981; neighbours 1 P at 1.47 Å, 1 Y at 2.32 Å
Volume 244.8 Å³ per formula unit, formation energy -53.52 eV per formula unit

---

Rb2UF6
Space group Cmcm (No. 63), 36 atoms in the conventional cell
Cell: a = 6.924 Å, b = 11.968 Å, c = 7.522 Å
Rb ×8 at 0.0000 0.1566 0.5005; neighbours 11 F at 2.88–3.54 Å
U ×4 at 0.0000 0.5489 0.2500; neighbours 8 F at 2.20–2.39 Å
F ×8 at 0.0000 0.3972 0.0437; neighbours 2 U at 2.30–2.39 Å, 3 Rb at 2.90–3.54 Å
F ×8 at 0.8056 0.3009 0.7500; neighbours 1 U at 2.25 Å, 4 Rb at 2.88 Å
F ×8 at 0.7986 0.0131 0.7500; neighbours 1 U at 2.20 Å, 4 Rb at 2.90–3.10 Å
Volume 155.8 Å³ per formula unit, formation energy -32.63 eV per formula unit

---

Mg3Cd
Space group Pm-3m (No. 221), 4 atoms in the conventional cell
Cell: a = 4.423 Å
Mg ×3 at 0.5000 0.5000 0.0000; neighbours 8 Mg at 3.13 Å, 4 Cd at 3.13 Å
Cd ×1 at 0.0000 0.0000 0.0000; neighbours 12 Mg at 3.13 Å
Volume 86.5 Å³ per formula unit, formation energy -0.16 eV per formula unit

---

Crystal structures of CH4IN2S (±6 kJ/mol)

1) C2/c, 124.5 Å³ per formula unit, energy above the lowest 0.0 kJ/mol
   H: 1 N at 1.01 Å
   C: 2 N at 1.32 Å, 1 S at 1.73 Å
   S: 1 C at 1.73 Å, 1 I at 2.62 Å
   I: 0 to 2 S at 2.62 Å
   N: 2 H at 1.01 Å, 1 C at 1.32 Å
2) P-1, 152.2 Å³ per formula unit, energy above the lowest 458.4 kJ/mol
   H: 0 to 1 S at 1.35 Å, 0 to 1 N at 1.02–1.04 Å
   C: 1 N at 1.16 Å
   S: 1 H at 1.35 Å, 1 N at 1.62–1.65 Å
   I: 0 to 2 N at 2.22–2.24 Å
   N: 1 H at 1.02–1.04 Å, 0 to 1 C at 1.16 Å, 0 to 1 S at 1.62–1.65 Å, 0 to 1 I at 2.22–2.24 Å

---

Relaxed crystal structures (±0.7 kcal/mol per atom)

Y16C7I14O2
Space group C2/m (No. 12), 78 atoms in the conventional cell
Cell: a = 51.320 Å, b = 3.828 Å, c = 10.743 Å, β = 91.03 °
Y ×4 at 0.5133 0.5000 0.1458
Y ×4 at 0.9537 0.5000 0.0636
Y ×4 at 0.6095 0.5000 0.0255
Y ×4 at 0.7664 0.0000 0.1083
Y ×4 at 0.8266 0.5000 0.0428
Y ×4 at 0.7052 0.5000 0.1752
Y ×4 at 0.5723 0.0000 0.2203
Y ×4 at 0.6454 0.0000 0.2325
C ×4 at 0.6583 0.5000 0.1007
C ×2 at 0.0000 0.5000 0.0000
C ×4 at 0.5601 0.5000 0.0844
C ×4 at 0.7188 0.0000 0.0334
I ×4 at 0.8909 0.5000 0.1960
I ×4 at 0.8089 0.5000 0.5956
I ×4 at 0.6080 0.5000 0.4030
I ×4 at 0.5404 0.5000 0.7141
I ×4 at 0.5253 0.0000 0.3764
I ×4 at 0.7559 0.5000 0.3282
I ×4 at 0.6789 0.5000 0.7387
O ×4 at 0.6092 0.0000 0.1268
Volume 1055.0 Å³ per formula unit, formation energy −1322 kcal/mol

Y9C4I8O
Space group Pmmn (No. 59), 44 atoms in the conventional cell, origin choice 2
Cell: a = 3.829 Å, b = 28.888 Å, c = 10.748 Å
Y ×4 at 0.2500 0.8149 0.7552
Y ×4 at 0.7500 0.5293 0.1064
Y ×2 at 0.2500 0.2500 0.0435
Y ×4 at 0.2500 0.6365 0.0342
Y ×4 at 0.2500 0.0793 0.1799
C ×4 at 0.2500 0.9445 0.9634
C ×4 at 0.7500 0.8373 0.8886
I ×4 at 0.7500 0.1034 0.4107
I ×4 at 0.7500 0.6266 0.2533
I ×4 at 0.7500 0.4890 0.6730
I ×2 at 0.7500 0.2500 0.8225
I ×2 at 0.7500 0.7500 0.5787
O ×2 at 0.2500 0.7500 0.8552
Volume 594.4 Å³ per formula unit, formation energy −733 kcal/mol

Zr6CI14O10
Space group P1 (No. 1), 31 atoms in the conventional cell
Cell: a = 10.236 Å, b = 10.677 Å, c = 10.720 Å, α = 67.28 °, β = 69.56 °, γ = 71.06 °
Zr ×1 at 0.3641 0.7903 0.6957
Zr ×1 at 0.7857 0.2593 0.2642
Zr ×1 at 0.9844 0.0897 0.9775
Zr ×1 at 0.7072 0.9774 0.0714
Zr ×1 at 0.3268 0.8264 0.3369
Zr ×1 at 0.4464 0.0496 0.7769
C ×1 at 0.7908 0.1482 0.8941
I ×1 at 0.2510 0.8475 0.9796
I ×1 at 0.6716 0.3564 0.8517
I ×1 at 0.9470 0.1000 0.7099
I ×1 at 0.2738 0.5718 0.4055
I ×1 at 0.1937 0.2704 0.7830
I ×1 at 0.6076 0.0646 0.3181
I ×1 at 0.3836 0.0850 0.0859
I ×1 at 0.6916 0.8608 0.8572
I ×1 at 0.1078 0.6820 0.7628
I ×1 at 0.0334 0.9572 0.3780
I ×1 at 0.0357 0.5317 0.0573
I ×1 at 0.9581 0.3720 0.3505
I ×1 at 0.5967 0.2524 0.5731
I ×1 at 0.6277 0.7092 0.2441
O ×1 at 0.5033 0.6459 0.7339
O ×1 at 0.6738 0.4139 0.1934
O ×1 at 0.3513 0.8372 0.4934
O ×1 at 0.4367 0.9663 0.6618
O ×1 at 0.9178 0.2011 0.0952
O ×1 at 0.8963 0.9243 0.0895
O ×1 at 0.8564 0.6501 0.6026
O ×1 at 0.3759 0.3833 0.1679
O ×1 at 0.8082 0.6818 0.5038
O ×1 at 0.3953 0.4945 0.0850
Volume 987.9 Å³ per formula unit, formation energy −876 kcal/mol

---

Crystal structures of C7N4I3 (±7 meV/atom)

a) P1, 284.9 Å³ per formula unit, relative energy 87 meV/atom; a = 7.086 Å, b = 10.419 Å, c = 15.714 Å, α = 96.2 °, β = 98.1 °, γ = 92.9 °
   C: 0 to 2 C at 1.23–1.50 Å, 0 to 1 I at 2.06–2.29 Å, 0 to 2 N at 1.16–1.49 Å
   I: 0 to 2 C at 2.06–2.29 Å, 0 to 1 I at 2.71 Å
   N: 2 to 3 C at 1.16–1.49 Å

b) P1, 288.3 Å³ per formula unit, relative energy 0 meV/atom; a = 6.155 Å, b = 11.641 Å, c = 16.264 Å, α = 95.6 °, β = 90.8 °, γ = 95.9 °
   C: 1 to 2 N at 1.18–1.42 Å, 0 to 2 C at 1.33–1.48 Å, 0 to 1 I at 2.09–2.15 Å
   I: 0 to 1 C at 2.09–2.15 Å, 0 to 2 I at 2.84–3.09 Å
   N: 2 C at 1.18–1.42 Å

---

JC4IO4 in P2_1/c (No. 14): J = Mn, Tc and Re (±0.7 kcal/mol per atom)

{"compound": "MnC4IO4", "a (Å)": "9.652", "b (Å)": "11.878", "c (Å)": "12.616", "β (°)": "108.1", "formation energy (kcal/mol)": "-184"}
{"compound": "TcC4IO4", "a (Å)": "9.961", "b (Å)": "11.988", "c (Å)": "12.834", "β (°)": "107.6", "formation energy (kcal/mol)": "-188"}
{"compound": "ReC4IO4", "a (Å)": "9.965", "b (Å)": "11.911", "c (Å)": "12.811", "β (°)": "107.5", "formation energy (kcal/mol)": "-179"}

---

Crystal structures of Ca2I4O13 (±3 kcal/mol)

A) C2/c, 303.7 Å³ per formula unit, energy above the lowest 3.0 kcal/mol; a = 13.206 Å, b = 6.309 Å, c = 15.075 Å, β = 104.7 °
   Ca: 7 O at 2.30–2.64 Å
   I: 3 O at 1.80–1.82 Å
   O: 0 to 1 I at 1.80–1.82 Å, 0 to 2 Ca at 2.30–2.64 Å
B) P-1, 296.2 Å³ per formula unit, energy above the lowest 3.4 kcal/mol; a = 6.605 Å, b = 6.994 Å, c = 14.459 Å, α = 91.1 °, β = 90.0 °, γ = 117.5 °
   Ca: 7 to 8 O at 2.29–3.01 Å
   I: 3 O at 1.79–1.83 Å
   O: 0 to 1 I at 1.79–1.83 Å, 0 to 2 Ca at 2.29–3.01 Å
C) P-1, 297.2 Å³ per formula unit, energy above the lowest 0.0 kcal/mol; a = 6.563 Å, b = 7.029 Å, c = 14.413 Å, α = 96.4 °, β = 96.8 °, γ = 113.9 °
   Ca: 7 to 8 O at 2.29–2.60 Å
   I: 3 O at 1.79–1.83 Å
   O: 0 to 1 I at 1.79–1.83 Å, 0 to 2 Ca at 2.29–2.60 Å

---

Relaxed crystal structures (±0.03 eV per atom)

### CaI
Space group P-6m2 (No. 187), 2 atoms in the conventional cell
Cell: a = 4.063 Å, c = 4.617 Å
Ca ×1 at 0.0000 0.0000 0.5000; neighbours 6 I at 3.29 Å
I ×1 at 0.6667 0.3333 0.0000; neighbours 6 Ca at 3.29 Å
Volume 66.0 Å³ per formula unit, formation energy −2.17 eV per formula unit

### CaLaI5
Space group Cmcm (No. 63), 28 atoms in the conventional cell
Cell: a = 4.389 Å, b = 14.052 Å, c = 18.941 Å
Ca ×4 at 0.0000 0.4871 0.7500; neighbours 6 I at 3.06–3.30 Å
La ×4 at 0.5000 0.5000 0.5000; neighbours 6 I at 3.14 Å
I ×8 at 0.0000 0.0990 0.6494; neighbours 1 La at 3.15 Å, 2 Ca at 3.30 Å
I ×4 at 0.0000 0.1650 0.2500; neighbours 2 Ca at 3.06 Å
I ×8 at 0.0000 0.3587 0.5558; neighbours 2 La at 3.14 Å
Volume 292.1 Å³ per formula unit, formation energy −11.84 eV per formula unit

### CaLaI5
Space group Pnma (No. 62), 28 atoms in the conventional cell
Cell: a = 18.687 Å, b = 4.399 Å, c = 14.417 Å
Ca ×4 at 0.6588 0.7500 0.7551; neighbours 8 I at 3.06–4.05 Å
La ×4 at 0.5913 0.7500 0.2521; neighbours 6 I at 3.14–3.18 Å
I ×4 at 0.5253 0.2500 0.3815; neighbours 2 La at 3.14 Å, 1 Ca at 3.96 Å
I ×4 at 0.5543 0.2500 0.8619; neighbours 1 La at 3.18 Å, 2 Ca at 3.32 Å
I ×4 at 0.6620 0.2500 0.6081; neighbours 2 Ca at 3.06 Å
I ×4 at 0.6518 0.2500 0.1183; neighbours 2 La at 3.14 Å, 1 Ca at 4.05 Å
I ×4 at 0.7371 0.7500 0.3637; neighbours 1 La at 3.16 Å, 2 Ca at 3.33 Å
Volume 296.3 Å³ per formula unit, formation energy −11.79 eV per formula unit

### CaLaI5
Space group Cmcm (No. 63), 28 atoms in the conventional cell
Cell: a = 4.422 Å, b = 14.153 Å, c = 18.046 Å
Ca ×4 at 0.5000 0.0000 0.0000; neighbours 6 I at 3.09 Å
La ×4 at 0.5000 0.4857 0.2500; neighbours 8 I at 3.15–3.49 Å
I ×8 at 0.5000 0.1061 0.1495; neighbours 1 Ca at 3.09 Å, 2 La at 3.33 Å
I ×8 at 0.5000 0.3810 0.0748; neighbours 2 Ca at 3.09 Å, 1 La at 3.49 Å
I ×4 at 0.5000 0.1732 0.7500; neighbours 2 La at 3.15 Å
Volume 282.4 Å³ per formula unit, formation energy −12.32 eV per formula unit

---

Mixtures of solids and their lowest-energy products at 0 K

CaI2 + Er: no products of lower energy found

12 Yb2Se3 + 6 GeSe = Ge + 5 GeSe2 + 8 Yb3Se4
Formation energies (kJ/mol): Yb2Se3 -899; GeSe -47; Ge 0; GeSe2 -94; Yb3Se4 -1329.
ΔE = 1×(0) + 5×(-94) + 8×(-1329) − 12×(-899) − 6×(-47) = -32 ± 150 kJ/mol